## CaGO3 in Pm-3m (No. 221): G = Sc, Ti, V, Co, Cu and Zn (calculated, ±0.03 eV per atom)

compound,a (Å),volume per formula unit (Å³),G–O distance (Å),formation energy (eV per formula unit)
CaScO3,4.057,66.8,2.03,-14.41
CaTiO3,3.839,56.6,1.92,-16.97
CaVO3,3.766,53.4,1.88,-14.70
CaCoO3,3.727,51.8,1.86,-9.26
CaCuO3,3.755,52.9,1.88,-7.07
CaZnO3,3.847,56.9,1.92,-7.52


## CaGO3 in Pm-3m (No. 221): G = Fe, Ru and Os (±0.7 kcal/mol per atom)

compound  a (Å)  volume per formula unit (Å³)  formation energy from the elements (kcal/mol)
CaFeO3    3.754  52.9                          -253
CaRuO3    3.873  58.1                          -212
CaOsO3    3.904  59.5                          -204